Crystal structures (computed, ±0.03 eV/atom)

### MgScSe3
Space group P-1 (No. 2), 10 atoms in the conventional cell
Cell: a = 6.109 Å, b = 6.924 Å, c = 7.116 Å, α = 115.70 °, β = 103.62 °, γ = 104.19 °
Mg ×2 at 0.3437 0.6727 0.4395; neighbours 5 Se at 2.60–2.68 Å
Sc ×2 at 0.9902 0.0235 0.7879; neighbours 6 Se at 2.59–2.94 Å
Se ×2 at 0.4039 0.2880 0.1809; neighbours 2 Mg at 2.63–2.68 Å, 2 Sc at 2.74–2.94 Å
Se ×2 at 0.9123 0.3163 0.1673; neighbours 1 Mg at 2.65 Å, 2 Sc at 2.69–2.82 Å
Se ×2 at 0.3038 0.0755 0.6058; neighbours 2 Sc at 2.59–2.63 Å, 2 Mg at 2.60–2.62 Å
Volume 121.0 Å³ per formula unit, formation energy -1.287 eV/atom

---

### MgSc2Se4
Space group I-42d (No. 122), 28 atoms in the conventional cell
Cell: a = 9.099 Å, c = 7.814 Å
Mg ×4 at 0.5000 0.5000 0.5000; neighbours 4 Se at 2.60 Å
Sc ×8 at 0.2336 0.2500 0.6250; neighbours 6 Se at 2.66–2.72 Å
Se ×16 at 0.0489 0.2353 0.3610; neighbours 1 Mg at 2.60 Å, 3 Sc at 2.66–2.72 Å
Volume 161.7 Å³ per formula unit, formation energy -1.776 eV/atom
Same arrangement of atoms: MgTm2S4, MgTm2Se4, MgEr2Se4

Crystal structures (±0.05 eV per atom)

Mg2SmSc
Space group Fm-3m (No. 225), 16 atoms in the conventional cell
Cell: a = 7.401 Å
Sm ×4 at 0.0000 0.0000 0.5000
Mg ×8 at 0.7500 0.2500 0.2500
Sc ×4 at 0.0000 0.5000 0.5000
Volume 101.4 Å³ per formula unit, formation energy −0.29 eV per formula unit

MgScTl2
Space group I4/mmm (No. 139), 8 atoms in the conventional cell
Cell: a = 5.049 Å, c = 7.079 Å
Mg ×2 at 0.0000 0.0000 0.0000
Sc ×2 at 0.0000 0.0000 0.5000
Tl ×4 at 0.5000 0.0000 0.2500
Volume 90.2 Å³ per formula unit, formation energy −0.90 eV per formula unit

Mg2TmSc
Space group Fm-3m (No. 225), 16 atoms in the conventional cell
Cell: a = 7.319 Å
Tm ×4 at 0.0000 0.0000 0.0000
Mg ×8 at 0.7500 0.2500 0.7500
Sc ×4 at 0.5000 0.5000 0.5000
Volume 98.0 Å³ per formula unit, formation energy −0.21 eV per formula unit

Mg2YSc
Space group Fm-3m (No. 225), 16 atoms in the conventional cell
Cell: a = 7.373 Å
Y ×4 at 0.0000 0.0000 0.0000
Mg ×8 at 0.2500 0.2500 0.7500
Sc ×4 at 0.5000 0.5000 0.5000
Volume 100.2 Å³ per formula unit, formation energy −0.33 eV per formula unit

Mg3ScZn8
Space group P3m1 (No. 156), 12 atoms in the conventional cell
Cell: a = 5.186 Å, c = 8.521 Å
Mg ×1 at 0.0000 0.0000 0.4365
Mg ×1 at 0.0000 0.0000 0.0610
Mg ×1 at 0.3333 0.6667 0.9308
Sc ×1 at 0.3333 0.6667 0.5594
Zn ×3 at 0.8361 0.6723 0.7514
Zn ×3 at 0.4963 0.9926 0.2505
Zn ×1 at 0.6667 0.3333 0.5018
Zn ×1 at 0.6667 0.3333 0.0052
Volume 198.5 Å³ per formula unit, formation energy −2.21 eV per formula unit

MgSc2Zn
Space group P4/mmm (No. 123), 4 atoms in the conventional cell
Cell: a = 4.826 Å, c = 3.524 Å
Mg ×1 at 0.0000 0.0000 0.5000
Sc ×2 at 0.0000 0.5000 0.0000
Zn ×1 at 0.5000 0.5000 0.5000
Volume 82.1 Å³ per formula unit, formation energy −0.68 eV per formula unit

Mg5Se
Space group Cm (No. 8), 12 atoms in the conventional cell
Cell: a = 10.752 Å, b = 3.432 Å, c = 7.832 Å, β = 107.25 °
Mg ×2 at 0.9784 0.0000 0.0635
Mg ×2 at 0.6598 0.0000 0.8945
Mg ×2 at 0.8416 0.5000 0.7093
Mg ×2 at 0.5482 0.5000 0.5430
Mg ×2 at 0.7229 0.0000 0.3278
Se ×2 at 0.9154 0.5000 0.2952
Volume 138.0 Å³ per formula unit, formation energy −1.55 eV per formula unit

MgSe
Space group F-43m (No. 216), 8 atoms in the conventional cell
Cell: a = 5.910 Å
Mg ×4 at 0.7500 0.2500 0.7500
Se ×4 at 0.5000 0.5000 0.5000
Volume 51.6 Å³ per formula unit, formation energy −3.01 eV per formula unit